## CaT3 in P6_3/mmc (No. 194): T = Pr, Nd, Pm, Sm, Eu and Yb (computed, machine-learned potential, ±0.05 eV per atom)

CaPr3: a 7.438 Å; c 5.956 Å; volume per formula unit 142.7 Å³; energy of formation 0.48 eV per formula unit. CaNd3: a 7.406 Å; c 5.939 Å; volume per formula unit 141.1 Å³; energy of formation 0.50 eV per formula unit. CaPm3: a 7.369 Å; c 5.919 Å; volume per formula unit 139.2 Å³; energy of formation 0.54 eV per formula unit. CaSm3: a 7.374 Å; c 5.924 Å; volume per formula unit 139.5 Å³; energy of formation 0.51 eV per formula unit. CaEu3: a 8.108 Å; c 6.583 Å; volume per formula unit 187.4 Å³; energy of formation 0.04 eV per formula unit. CaYb3: a 7.749 Å; c 6.300 Å; volume per formula unit 163.8 Å³; energy of formation 0.08 eV per formula unit.

## Ba3ZNb2O9 in P-3m1 (No. 164): Z = Mg, Ca and Sr (±0.03 eV per atom)

- Ba3MgNb2O9: a 5.751 Å, c 7.058 Å, Z–O distance 2.11 Å, energy of formation -49.02 eV per formula unit
- Ba3CaNb2O9: a 5.878 Å, c 7.267 Å, Z–O distance 2.25 Å, energy of formation -49.28 eV per formula unit
- Ba3SrNb2O9: a 5.921 Å, c 7.592 Å, Z–O distance 2.37 Å, energy of formation -48.24 eV per formula unit

## Ba3ZNb2O9 in P-3m1 (No. 164): Z = Mn, Co, Ni and Zn (±0.03 eV/atom)

| compound | a (Å) | c (Å) | Z–O distance (Å) | energy of formation (eV/atom) |
| --- | --- | --- | --- | --- |
| Ba3MnNb2O9 | 5.795 | 7.123 | 2.16 | -3.129 |
| Ba3CoNb2O9 | 5.751 | 7.065 | 2.11 | -3.015 |
| Ba3NiNb2O9 | 5.732 | 7.041 | 2.09 | -3.011 |
| Ba3ZnNb2O9 | 5.758 | 7.072 | 2.12 | -3.077 |